# Crystal structures of CsRbAu2 (calculated, ±0.6 kcal/mol)

A) Cm, 172.3 Å³ per formula unit, relative energy 8.1 kcal/mol
   Cs: 6 Au at 3.52–3.56 Å, 6 Rb at 4.37–4.98 Å, 2 Cs at 4.76 Å
   Rb: 6 Au at 3.48–3.54 Å, 6 Cs at 4.37–4.98 Å, 2 Rb at 4.76 Å
   Au: 3 Rb at 3.48–3.54 Å, 3 Cs at 3.52–3.56 Å
B) Fm-3m, 142.5 Å³ per formula unit, relative energy 0.0 kcal/mol
   Cs: 8 Au at 3.59 Å, 6 Rb at 4.15 Å, 12 Cs at 5.86 Å
   Rb: 8 Au at 3.59 Å, 6 Cs at 4.15 Å
   Au: 4 Rb at 3.59 Å, 4 Cs at 3.59 Å

# Crystal structures of CsRbMg14O15 (±20 kJ/mol)

a) Pmm2, 364.9 Å³ per formula unit, relative energy 134.8 kJ/mol
   Cs: 10 O at 2.65–3.80 Å
   Rb: 10 O at 2.44–3.61 Å
   Mg: 3 to 6 O at 1.89–2.40 Å
   O: 3 to 6 Mg at 1.89–2.40 Å, 0 to 2 Cs at 2.65–3.80 Å, 0 to 2 Rb at 2.44–3.61 Å
b) P1, 360.0 Å³ per formula unit, relative energy 11.5 kJ/mol
   Cs: 11 O at 2.56–4.02 Å
   Rb: 8 O at 2.55–3.22 Å
   Mg: 4 to 6 O at 1.90–2.55 Å
   O: 3 to 6 Mg at 1.90–2.55 Å, 0 to 2 Cs at 2.56–4.02 Å, 0 to 2 Rb at 2.55–3.22 Å
c) Pm, 412.0 Å³ per formula unit, relative energy 0.0 kJ/mol
   Cs: 9 O at 2.92–3.85 Å
   Rb: 5 O at 2.65–3.42 Å
   Mg: 3 to 5 O at 1.86–2.31 Å
   O: 2 to 6 Mg at 1.86–2.31 Å, 0 to 2 Rb at 2.65–3.42 Å, 0 to 2 Cs at 2.92–3.85 Å

# Crystal structures of CsRbMg6 (±5 kJ/mol)

A) Cm, 304.4 Å³ per formula unit, relative energy 1.6 kJ/mol
   Cs: 9 Mg at 3.89–4.36 Å, 4 Rb at 4.57–4.60 Å, 4 Cs at 5.01–5.88 Å
   Rb: 9 Mg at 3.76–4.48 Å, 4 Cs at 4.57–4.60 Å, 2 Rb at 5.01 Å
   Mg: 5 to 8 Mg at 2.94–3.51 Å, 0 to 4 Rb at 3.76–4.48 Å, 0 to 4 Cs at 3.89–4.36 Å

B) Pm, 277.6 Å³ per formula unit, relative energy 0.0 kJ/mol
   Cs: 11 to 14 Mg at 3.72–4.60 Å, 2 to 4 Rb at 3.82–4.34 Å, 2 Cs at 5.31 Å
   Rb: 8 to 10 Mg at 3.66–4.40 Å, 2 to 4 Cs at 3.82–4.34 Å, 2 Rb at 5.31 Å
   Mg: 6 to 9 Mg at 3.07–3.34 Å, 0 to 3 Rb at 3.66–4.40 Å, 0 to 4 Cs at 3.72–4.60 Å